# Crystal structures (computed, ±0.7 kcal/mol per atom)

K2Mn2O3
Space group P2_1/c (No. 14), 14 atoms in the conventional cell
Cell: a = 5.977 Å, b = 6.443 Å, c = 6.351 Å, β = 114.22 °
K ×4 at 0.8162 0.6382 0.5706
Mn ×4 at 0.3334 0.8857 0.5698
O ×2 at 0.0000 0.5000 0.0000
O ×4 at 0.5854 0.3695 0.2196
Volume 111.5 Å³ per formula unit, formation energy −289 kcal/mol

---

KMnO2
Space group C2/m (No. 12), 8 atoms in the conventional cell
Cell: a = 5.934 Å, b = 2.901 Å, c = 6.366 Å, β = 111.43 °
K ×2 at 0.5000 0.0000 0.5000
Mn ×2 at 0.0000 0.0000 0.0000
O ×4 at 0.1909 0.5000 0.1798
Volume 51.0 Å³ per formula unit, formation energy −181 kcal/mol

---

KMn8O16
Space group P4/n (No. 85), 50 atoms in the conventional cell, origin choice 2
Cell: a = 9.756 Å, c = 5.711 Å
K ×2 at 0.7500 0.7500 0.8731
Mn ×8 at 0.0824 0.9007 0.3751
Mn ×8 at 0.0843 0.9025 0.8749
O ×8 at 0.2918 0.5842 0.1254
O ×8 at 0.2924 0.5863 0.6246
O ×8 at 0.4527 0.4053 0.3732
O ×8 at 0.4522 0.4044 0.8769
Volume 271.8 Å³ per formula unit, formation energy −1108 kcal/mol